Crystal structures (computed, from a machine-learned potential, ±0.03 eV/atom)

TaVO4
Space group Cmmm (No. 65), 12 atoms in the conventional cell
Cell: a = 6.502 Å, b = 6.613 Å, c = 3.063 Å
Ta ×2 at 0.0000 0.5000 0.0000; neighbours 6 O at 1.95–2.00 Å
V ×2 at 0.5000 0.5000 0.5000; neighbours 6 O at 2.01–2.03 Å
O ×4 at 0.5000 0.8062 0.5000; neighbours 2 Ta at 2.00 Å, 1 V at 2.03 Å
O ×4 at 0.3004 0.5000 0.0000; neighbours 1 Ta at 1.95 Å, 2 V at 2.01 Å
Volume 65.9 Å³ per formula unit, formation energy -2.861 eV/atom

Ta9VO25
Space group C2 (No. 5), 70 atoms in the conventional cell
Cell: a = 22.139 Å, b = 3.829 Å, c = 15.655 Å, β = 135.00 °
Ta ×4 at 0.6044 0.5005 0.8841; neighbours 6 O at 1.83–2.23 Å
Ta ×4 at 0.3249 0.0051 0.2067; neighbours 6 O at 1.81–2.25 Å
Ta ×4 at 0.3818 0.4980 0.5568; neighbours 6 O at 1.81–2.25 Å
Ta ×4 at 0.7797 0.0023 0.6753; neighbours 6 O at 1.83–2.23 Å
Ta ×2 at 0.5000 0.4693 0.0000; neighbours 6 O at 1.83–2.00 Å
V ×2 at 0.5000 0.7515 0.5000; neighbours 4 O at 1.71 Å
O ×4 at 0.4464 0.9924 0.3717; neighbours 1 V at 1.71 Å, 1 Ta at 2.02 Å
O ×4 at 0.4253 0.5106 0.4789; neighbours 1 V at 1.71 Å, 1 Ta at 2.02 Å
O ×2 at 0.0000 0.4908 0.0000; neighbours 2 Ta at 1.83–2.00 Å
O ×4 at 0.6124 0.9997 0.8599; neighbours 3 Ta at 1.98–2.25 Å
O ×4 at 0.7475 0.5032 0.6351; neighbours 3 Ta at 1.98–2.25 Å
O ×4 at 0.2175 0.9961 0.0402; neighbours 2 Ta at 1.89–1.92 Å
O ×4 at 0.2804 0.0055 0.2691; neighbours 2 Ta at 1.81–2.04 Å
O ×4 at 0.4887 0.4979 0.7083; neighbours 2 Ta at 1.81–2.04 Å
O ×4 at 0.8837 0.9985 0.8323; neighbours 2 Ta at 1.83–1.99 Å
O ×4 at 0.4486 0.4992 0.0648; neighbours 2 Ta at 1.83–1.99 Å
O ×4 at 0.3227 0.5073 0.6051; neighbours 2 Ta at 1.89–1.92 Å
O ×4 at 0.3423 0.4999 0.1947; neighbours 3 Ta at 1.97–2.23 Å
O ×4 at 0.3524 0.0031 0.5102; neighbours 3 Ta at 1.97–2.23 Å
Volume 469.2 Å³ per formula unit, formation energy -2.998 eV/atom

TaVO4
Space group I4_1md (No. 109), 24 atoms in the conventional cell
Cell: a = 6.590 Å, c = 6.064 Å
Ta ×4 at 0.5000 0.0000 0.2600; neighbours 6 O at 1.93–2.03 Å
V ×4 at 0.0000 0.5000 0.2485; neighbours 6 O at 1.97–2.04 Å
O ×8 at 0.2004 0.0000 0.7419; neighbours 1 Ta at 1.93 Å, 2 V at 1.97–2.04 Å
O ×8 at 0.1973 0.0000 0.2539; neighbours 2 Ta at 2.00–2.03 Å, 1 V at 2.02 Å
Volume 65.8 Å³ per formula unit, formation energy -2.900 eV/atom

Zn2TaVO6
Space group P2_1/m (No. 11), 20 atoms in the conventional cell
Cell: a = 5.183 Å, b = 7.567 Å, c = 5.255 Å, β = 90.04 °
Ta ×2 at 0.5000 0.0000 0.5000; neighbours 6 O at 1.94–2.03 Å
V ×2 at 0.0000 0.0000 0.0000; neighbours 6 O at 2.00–2.04 Å
Zn ×2 at 0.5185 0.2500 0.0218; neighbours 4 O at 1.98–2.24 Å
Zn ×2 at 0.0088 0.2500 0.5504; neighbours 4 O at 2.04–2.07 Å
O ×4 at 0.6657 0.5653 0.1819; neighbours 1 Ta at 1.94 Å, 1 Zn at 2.00 Å, 1 V at 2.04 Å
O ×4 at 0.1785 0.4345 0.3236; neighbours 1 Ta at 1.97 Å, 1 V at 2.00 Å, 1 Zn at 2.04 Å
O ×2 at 0.3737 0.7500 0.5657; neighbours 2 Ta at 2.03 Å, 2 Zn at 2.07–2.24 Å
O ×2 at 0.8888 0.2500 0.9256; neighbours 2 Zn at 1.98–2.07 Å, 2 V at 2.02 Å
Volume 103.0 Å³ per formula unit, formation energy -2.392 eV/atom

---

Crystal structure (±3 kJ/mol per atom)

### TaWO7
Space group C2 (No. 5), 36 atoms in the conventional cell
Cell: a = 12.454 Å, b = 7.495 Å, c = 7.264 Å, β = 123.13 °
Ta ×2 at 0.5000 0.5324 0.5000
Ta ×2 at 0.5000 0.5331 0.0000
W ×4 at 0.2581 0.2223 0.9896
O ×4 at 0.0573 0.9960 0.3073
O ×4 at 0.6891 0.0015 0.9516
O ×4 at 0.3797 0.3226 0.2983
O ×4 at 0.3652 0.6948 0.9300
O ×4 at 0.3787 0.3237 0.9585
O ×4 at 0.3684 0.6982 0.3070
O ×4 at 0.3880 0.9588 0.6762
Volume 141.9 Å³ per formula unit, formation energy -1451 kJ/mol